Relaxed crystal structures (calculated, ±0.04 eV/atom)

### TlSmO2
Space group P6_3/mmc (No. 194), 8 atoms in the conventional cell
Cell: a = 3.560 Å, c = 12.708 Å
Sm ×2 at 0.0000 0.0000 0.5000; neighbours 6 O at 2.34 Å
Tl ×2 at 0.6667 0.3333 0.2500; neighbours 6 O at 2.91 Å
O ×4 at 0.6667 0.3333 0.9121; neighbours 3 Sm at 2.34 Å, 3 Tl at 2.91 Å
Volume 69.8 Å³ per formula unit, formation energy -2.470 eV/atom

---

### Sm4U4O17
Space group Cmm2 (No. 35), 50 atoms in the conventional cell
Cell: a = 10.842 Å, b = 15.018 Å, c = 3.811 Å
Sm ×4 at 0.7500 0.2500 0.5107; neighbours 8 O at 2.32–2.39 Å
Sm ×4 at 0.0000 0.3731 0.0088; neighbours 8 O at 2.39 Å
U ×4 at 0.7475 0.0000 0.4899; neighbours 9 O at 2.14–2.76 Å
U ×4 at 0.0000 0.1213 0.0204; neighbours 10 O at 2.18–3.01 Å
O ×8 at 0.6320 0.1158 0.5080; neighbours 1 U at 2.14 Å, 3 Sm at 2.39 Å
O ×8 at 0.8706 0.1228 0.5053; neighbours 3 U at 2.28–2.41 Å, 1 Sm at 2.32 Å
O ×8 at 0.8820 0.2391 0.0106; neighbours 1 U at 2.18 Å, 3 Sm at 2.39 Å
O ×4 at 0.8542 0.0000 0.9663; neighbours 4 U at 2.15–2.42 Å
O ×2 at 0.0000 0.0000 0.3917; neighbours 6 U at 2.31–3.01 Å
O ×4 at 0.6326 0.0000 0.0109; neighbours 2 U at 2.21–2.34 Å, 2 Sm at 2.39 Å
Volume 310.3 Å³ per formula unit, formation energy -3.569 eV/atom

---

### Sm4U2O11
Space group C2 (No. 5), 34 atoms in the conventional cell
Cell: a = 12.267 Å, b = 5.424 Å, c = 7.501 Å, β = 107.71 °
Sm ×4 at 0.6780 0.6415 0.5871; neighbours 7 O at 2.30–2.41 Å
Sm ×4 at 0.9993 0.6867 0.7604; neighbours 7 O at 2.30–2.43 Å
U ×4 at 0.6609 0.6796 0.0772; neighbours 8 O at 2.16–2.73 Å
O ×2 at 0.0000 0.9187 0.5000; neighbours 4 Sm at 2.33–2.41 Å
O ×4 at 0.6711 0.4303 0.3060; neighbours 1 U at 2.16 Å, 3 Sm at 2.37–2.39 Å
O ×4 at 0.6816 0.4027 0.8592; neighbours 2 U at 2.21–2.29 Å, 2 Sm at 2.41–2.43 Å
O ×2 at 0.5000 0.4505 0.0000; neighbours 2 U at 2.25 Å, 2 Sm at 2.30 Å
O ×4 at 0.6467 0.8928 0.8196; neighbours 2 U at 2.21–2.73 Å, 2 Sm at 2.34 Å
O ×2 at 0.0000 0.4194 0.0000; neighbours 2 U at 2.29 Å, 2 Sm at 2.31 Å
O ×4 at 0.8440 0.4137 0.6629; neighbours 3 Sm at 2.30–2.35 Å, 1 U at 2.34 Å
Volume 237.7 Å³ per formula unit, formation energy -3.745 eV/atom

---

### SmVO4
Space group I4_1/a (No. 88), 24 atoms in the conventional cell, origin choice 2
Cell: a = 5.078 Å, c = 11.434 Å
Sm ×4 at 0.5000 0.7500 0.1250; neighbours 8 O at 2.41 Å
V ×4 at 0.0000 0.2500 0.1250; neighbours 4 O at 1.72 Å
O ×16 at 0.1384 0.5020 0.2049; neighbours 1 V at 1.72 Å, 2 Sm at 2.41 Å
Volume 73.7 Å³ per formula unit, formation energy -3.161 eV/atom

---

### SmVO3
Space group Pnma (No. 62), 20 atoms in the conventional cell
Cell: a = 5.643 Å, b = 7.601 Å, c = 5.348 Å
Sm ×4 at 0.4378 0.7500 0.9850; neighbours 9 O at 2.30–3.15 Å
V ×4 at 0.0000 0.5000 0.0000; neighbours 6 O at 1.98–2.06 Å
O ×8 at 0.8044 0.4508 0.3002; neighbours 2 V at 1.98–2.06 Å, 3 Sm at 2.33–2.66 Å
O ×4 at 0.9684 0.2500 0.9040; neighbours 2 V at 1.98 Å, 3 Sm at 2.30–3.15 Å
Volume 57.4 Å³ per formula unit, formation energy -3.247 eV/atom

---

### SmVO4
Space group I4_1/amd (No. 141), 24 atoms in the conventional cell, origin choice 2
Cell: a = 7.243 Å, c = 6.359 Å
Sm ×4 at 0.0000 0.7500 0.1250; neighbours 8 O at 2.36–2.46 Å
V ×4 at 0.0000 0.2500 0.3750; neighbours 4 O at 1.71 Å
O ×16 at 0.0000 0.0685 0.2027; neighbours 1 V at 1.71 Å, 2 Sm at 2.36–2.46 Å
Volume 83.4 Å³ per formula unit, formation energy -3.174 eV/atom